## Relaxed crystal structures (calculated, ±3 kJ/mol per atom)

### YAlO3
Space group R-3c (No. 167), 30 atoms in the conventional cell
Cell: a = 5.241 Å, c = 12.567 Å
Y ×6 at 0.3333 0.6667 0.9167
Al ×6 at 0.6667 0.3333 0.3333
O ×18 at 0.6667 0.7603 0.0833
Volume 49.8 Å³ per formula unit, formation energy -1815 kJ/mol

### YAl3O6
Space group C2/c (No. 15), 40 atoms in the conventional cell
Cell: a = 9.798 Å, b = 8.482 Å, c = 5.236 Å, β = 104.34 °
Y ×4 at 0.5000 0.8186 0.2500
Al ×8 at 0.2856 0.8989 0.7161
Al ×4 at 0.5000 0.4133 0.2500
O ×8 at 0.3608 0.9678 0.4694
O ×8 at 0.6261 0.2719 0.1566
O ×8 at 0.8987 0.9107 0.8798
Volume 105.4 Å³ per formula unit, formation energy -3481 kJ/mol

### Yb2Al2O5
Space group P4/mmm (No. 123), 9 atoms in the conventional cell
Cell: a = 3.678 Å, c = 7.307 Å
Yb ×1 at 0.0000 0.0000 0.0000
Yb ×1 at 0.0000 0.0000 0.5000
Al ×2 at 0.5000 0.5000 0.2573
O ×4 at 0.5000 0.0000 0.2171
O ×1 at 0.5000 0.5000 0.5000
Volume 98.8 Å³ per formula unit, formation energy -2848 kJ/mol

### YbAlO3
Space group P6_3/mmc (No. 194), 10 atoms in the conventional cell
Cell: a = 3.387 Å, c = 11.372 Å
Yb ×2 at 0.0000 0.0000 0.5000
Al ×2 at 0.6667 0.3333 0.7500
O ×4 at 0.6667 0.3333 0.5907
O ×2 at 0.0000 0.0000 0.7500
Volume 56.5 Å³ per formula unit, formation energy -1710 kJ/mol